Crystal structures (computed, machine-learned potential, ±0.03 eV per atom)

### Eu2SeS
Space group R-3m (No. 166), 12 atoms in the conventional cell
Cell: a = 4.267 Å, c = 20.930 Å
Eu ×6 at 0.6667 0.3333 0.0862
Se ×3 at 0.0000 0.0000 0.0000
S ×3 at 0.3333 0.6667 0.1667
Volume 110.0 Å³ per formula unit, formation energy -9.66 eV per formula unit

### Sm2EuS4
Space group I-42d (No. 122), 28 atoms in the conventional cell
Cell: a = 8.501 Å, c = 8.456 Å
Sm ×8 at 0.7500 0.3723 0.3750
Eu ×4 at 0.0000 0.5000 0.7500
S ×16 at 0.6733 0.0754 0.5581
Volume 152.8 Å³ per formula unit, formation energy -16.95 eV per formula unit

### SmEuS2
Space group P4/mmm (No. 123), 4 atoms in the conventional cell
Cell: a = 4.152 Å, c = 5.869 Å
Sm ×1 at 0.0000 0.0000 0.5000
Eu ×1 at 0.5000 0.5000 0.0000
S ×1 at 0.5000 0.5000 0.5000
S ×1 at 0.0000 0.0000 0.0000
Volume 101.2 Å³ per formula unit, formation energy -9.72 eV per formula unit

### Sm4EuS5
Space group R-3m (No. 166), 30 atoms in the conventional cell
Cell: a = 4.074 Å, c = 49.956 Å
Sm ×6 at 0.3333 0.6667 0.2654
Sm ×6 at 0.0000 0.0000 0.1995
Eu ×3 at 0.0000 0.0000 0.0000
S ×6 at 0.6667 0.3333 0.0349
S ×3 at 0.3333 0.6667 0.1667
S ×6 at 0.0000 0.0000 0.1008
Volume 239.3 Å³ per formula unit, formation energy -24.16 eV per formula unit